Polymorphs of Bi2Ti4O11 (calculated, machine-learned potential, ±7 meV/atom)

a) C2/c, 206.5 Å³ per formula unit, relative energy 0 meV/atom; a = 14.568 Å, b = 3.808 Å, c = 14.910 Å, β = 92.9 °
   Ti: 6 O at 1.79–2.21 Å
   Bi: 6 O at 2.15–2.92 Å
   O: 1 to 3 Ti at 1.79–2.21 Å, 0 to 3 Bi at 2.15–2.92 Å
b) C2/m, 204.2 Å³ per formula unit, relative energy 5 meV/atom; a = 14.615 Å, b = 3.772 Å, c = 10.096 Å, β = 132.8 °
   Ti: 6 O at 1.79–2.22 Å
   Bi: 5 O at 2.12–2.43 Å
   O: 0 to 3 Bi at 2.12–2.43 Å, 1 to 3 Ti at 1.79–2.22 Å

Polymorphs of Bi3BrO4

A) Pnna, 152.3 Å³ per formula unit, energy above the lowest 0 meV/atom; a = 5.697 Å, b = 18.893 Å, c = 5.662 Å
   Bi (0.698, 0.357, 0.794): 3 O at 2.10–2.12 Å, 3 Br at 3.28–3.58 Å
   Bi (0.250, 0.500, 0.705): 8 O at 2.19–2.86 Å
   Br (0.284, 0.750, 0.750): 6 Bi at 3.28–3.58 Å
   O (0.923, 0.564, 0.568): 3 Bi at 2.10–2.35 Å
   O (0.023, 0.591, 0.039): 4 Bi at 2.10–2.86 Å

B) P4/mmm, 140.4 Å³ per formula unit, energy above the lowest 10 meV/atom; a = 3.909 Å, c = 9.187 Å
   Bi (0.000, 0.000, 0.722): 4 O at 2.23 Å, 4 Br at 3.43 Å
   Bi (0.500, 0.500, 0.000): 8 O at 2.45 Å
   Br (0.500, 0.500, 0.500): 8 Bi at 3.43 Å
   O (0.000, 0.500, 0.839): 4 Bi at 2.23–2.45 Å

Polymorphs of Bi3NbO7

1) Cm, 161.0 Å³ per formula unit, energy above the lowest 1 meV/atom
   Nb: 8 O at 1.95–2.84 Å
   Bi: 5 to 7 O at 2.18–2.92 Å
   O: 0 to 3 Nb at 1.95–2.84 Å, 1 to 4 Bi at 2.18–2.92 Å

2) P1, 165.7 Å³ per formula unit, energy above the lowest 0 meV/atom
   Nb: 6 O at 1.87–2.15 Å
   Bi: 5 to 6 O at 2.15–2.92 Å
   O: 0 to 2 Nb at 1.87–2.15 Å, 1 to 3 Bi at 2.15–2.92 Å